# Relaxed crystal structures (computed, machine-learned potential, ±1.2 kcal/mol per atom)

### Tm10Rh9In20
Space group P4/nmm (No. 129), 78 atoms in the conventional cell, origin choice 2
Cell: a = 13.246 Å, c = 9.194 Å
Tm ×8 at 0.0466 0.0466 0.7306; neighbours 4 Rh at 2.98–3.54 Å, 10 In at 3.15–3.63 Å, 4 Tm at 3.91–4.59 Å
Tm ×2 at 0.2500 0.2500 0.6348; neighbours 4 Rh at 2.97 Å, 8 In at 3.24–3.31 Å, 5 Tm at 3.91–4.36 Å
Tm ×8 at 0.5268 0.2500 0.2330; neighbours 4 Rh at 2.87–3.65 Å, 9 In at 3.05–3.37 Å, 3 Tm at 3.73–3.95 Å
Tm ×2 at 0.7500 0.7500 0.8397; neighbours 4 Rh at 2.98 Å, 8 In at 3.26–3.36 Å, 5 Tm at 3.73–4.36 Å
In ×8 at 0.3793 0.8793 0.5000; neighbours 2 Rh at 2.75 Å, 6 In at 2.96–3.43 Å, 4 Tm at 3.22–3.24 Å
In ×8 at 0.7500 0.3642 0.2381; neighbours 2 Rh at 2.65 Å, 6 In at 2.96–3.16 Å, 4 Tm at 3.32–3.63 Å
In ×8 at 0.7500 0.9178 0.0984; neighbours 3 Rh at 2.79–2.90 Å, 5 In at 3.14–3.25 Å, 5 Tm at 3.15–3.37 Å
In ×8 at 0.1179 0.1179 0.4076; neighbours 3 Rh at 2.74–2.83 Å, 6 Tm at 3.05–3.36 Å, 4 In at 3.27–3.50 Å
In ×8 at 0.9011 0.0989 0.0000; neighbours 3 Rh at 2.72–2.83 Å, 4 In at 3.01–3.25 Å, 4 Tm at 3.08–3.21 Å
Rh ×8 at 0.7500 0.5276 0.4043; neighbours 6 In at 2.65–2.90 Å, 4 Tm at 2.97–3.41 Å
Rh ×8 at 0.0936 0.4064 0.1040; neighbours 5 In at 2.72–2.83 Å, 5 Tm at 2.87–3.54 Å
Rh ×2 at 0.7500 0.2500 0.0000; neighbours 8 In at 2.66–2.83 Å, 4 Tm at 3.65 Å
Volume 806.6 Å³ per formula unit, formation energy -655 kcal/mol

### Pd5InAs
Space group P4/mmm (No. 123), 7 atoms in the conventional cell
Cell: a = 3.970 Å, c = 6.950 Å
In ×1 at 0.0000 0.0000 0.0000; neighbours 12 Pd at 2.81 Å
As ×1 at 0.5000 0.5000 0.5000; neighbours 8 Pd at 2.47 Å
Pd ×4 at 0.5000 0.0000 0.2873; neighbours 2 As at 2.47 Å, 7 Pd at 2.81–2.96 Å, 2 In at 2.82 Å
Pd ×1 at 0.5000 0.5000 0.0000; neighbours 4 In at 2.81 Å, 8 Pd at 2.82 Å
Volume 109.5 Å³ per formula unit, formation energy -93 kcal/mol

### TbNi
Space group Cmcm (No. 63), 8 atoms in the conventional cell
Cell: a = 3.691 Å, b = 10.255 Å, c = 4.212 Å
Tb ×4 at 0.5000 0.6399 0.2500; neighbours 7 Ni at 2.86–2.95 Å, 10 Tb at 3.56–4.21 Å
Ni ×4 at 0.5000 0.9273 0.2500; neighbours 2 Ni at 2.58 Å, 7 Tb at 2.86–2.95 Å
Volume 39.9 Å³ per formula unit, formation energy -19 kcal/mol